# Relaxed crystal structure (calculated, ±0.03 eV per atom)

SiO2
Space group P1 (No. 1), 54 atoms in the conventional cell
Cell: a = 7.323 Å, b = 9.680 Å, c = 13.778 Å, α = 89.94 °, β = 89.97 °, γ = 69.88 °
Si ×1 at 0.5105 0.3683 0.9492; neighbours 4 O at 1.59–1.61 Å
Si ×1 at 0.0910 0.8534 0.5321; neighbours 4 O at 1.60–1.62 Å
Si ×1 at 0.4894 0.6315 0.4493; neighbours 4 O at 1.59–1.61 Å
Si ×1 at 0.8916 0.6555 0.4622; neighbours 4 O at 1.60–1.61 Å
Si ×1 at 0.1330 0.7281 0.7417; neighbours 4 O at 1.61 Å
Si ×1 at 0.1039 0.3697 0.5587; neighbours 4 O at 1.60 Å
Si ×1 at 0.4732 0.6707 0.0446; neighbours 4 O at 1.60 Å
Si ×1 at 0.8663 0.2728 0.2417; neighbours 4 O at 1.61 Å
Si ×1 at 0.0451 0.5209 0.2587; neighbours 4 O at 1.60 Å
Si ×1 at 0.1088 0.3435 0.9625; neighbours 4 O at 1.60–1.61 Å
Si ×1 at 0.9557 0.4781 0.7590; neighbours 4 O at 1.60 Å
Si ×1 at 0.8965 0.6298 0.0585; neighbours 4 O at 1.60 Å
Si ×1 at 0.5407 0.4684 0.7480; neighbours 4 O at 1.60 Å
Si ×1 at 0.9085 0.1460 0.0325; neighbours 4 O at 1.60–1.62 Å
Si ×1 at 0.9120 0.1687 0.4552; neighbours 4 O at 1.60 Å
Si ×1 at 0.0879 0.8313 0.9549; neighbours 4 O at 1.60 Å
Si ×1 at 0.5271 0.3297 0.5449; neighbours 4 O at 1.60 Å
Si ×1 at 0.4586 0.5339 0.2478; neighbours 4 O at 1.60 Å
O ×1 at 0.6664 0.7141 0.0482; neighbours 2 Si at 1.61 Å
O ×1 at 0.3342 0.2859 0.5488; neighbours 2 Si at 1.61 Å
O ×1 at 0.0546 0.5394 0.5285; neighbours 2 Si at 1.61 Å
O ×1 at 0.5077 0.3640 0.8324; neighbours 2 Si at 1.61 Å
O ×1 at 0.6459 0.3870 0.2355; neighbours 2 Si at 1.61 Å
O ×1 at 0.9859 0.3006 0.4873; neighbours 2 Si at 1.60 Å
O ×1 at 0.0849 0.8356 0.6485; neighbours 2 Si at 1.61 Å
O ×1 at 0.5815 0.3716 0.6509; neighbours 2 Si at 1.60 Å
O ×1 at 0.0985 0.8295 0.8379; neighbours 2 Si at 1.61 Å
O ×1 at 0.7009 0.2477 0.9920; neighbours 2 Si at 1.59 Å
O ×1 at 0.9391 0.9803 0.9998; neighbours 2 Si at 1.60 Å
O ×1 at 0.0106 0.3667 0.2439; neighbours 2 Si at 1.61 Å
O ×1 at 0.3000 0.8067 0.9999; neighbours 2 Si at 1.60 Å
O ×1 at 0.0157 0.6984 0.9873; neighbours 2 Si at 1.60 Å
O ×1 at 0.0347 0.3677 0.6689; neighbours 2 Si at 1.60 Å
O ×1 at 0.9119 0.1649 0.1488; neighbours 2 Si at 1.61 Å
O ×1 at 0.7012 0.1930 0.5017; neighbours 2 Si at 1.60 Å
O ×1 at 0.2746 0.4852 0.2718; neighbours 2 Si at 1.60 Å
O ×1 at 0.8982 0.1721 0.3382; neighbours 2 Si at 1.61 Å
O ×1 at 0.7259 0.5153 0.7722; neighbours 2 Si at 1.61 Å
O ×1 at 0.9280 0.6066 0.3511; neighbours 2 Si at 1.60 Å
O ×1 at 0.6767 0.6617 0.4922; neighbours 2 Si at 1.61 Å
O ×1 at 0.5070 0.5301 0.9764; neighbours 2 Si at 1.60 Å
O ×1 at 0.0723 0.3912 0.8513; neighbours 2 Si at 1.60 Å
O ×1 at 0.9182 0.8110 0.4814; neighbours 2 Si at 1.61 Å
O ×1 at 0.9648 0.6316 0.1688; neighbours 2 Si at 1.60 Å
O ×1 at 0.2997 0.7509 0.4934; neighbours 2 Si at 1.59 Å
O ×1 at 0.3236 0.3376 0.9923; neighbours 2 Si at 1.61 Å
O ×1 at 0.0614 0.0186 0.4987; neighbours 2 Si at 1.60 Å
O ×1 at 0.3549 0.6164 0.7359; neighbours 2 Si at 1.61 Å
O ×1 at 0.4899 0.6384 0.3325; neighbours 2 Si at 1.61 Å
O ×1 at 0.4167 0.6315 0.1510; neighbours 2 Si at 1.60 Å
O ×1 at 0.9920 0.6315 0.7443; neighbours 2 Si at 1.61 Å
O ×1 at 0.9455 0.4601 0.0284; neighbours 2 Si at 1.61 Å
O ×1 at 0.0826 0.1880 0.9826; neighbours 2 Si at 1.61 Å
O ×1 at 0.4944 0.4688 0.4751; neighbours 2 Si at 1.60 Å
Volume 50.9 Å³ per formula unit, formation energy −9.45 eV per formula unit

---

# Relaxed crystal structures (±0.05 eV per atom)

### Ca2Tl3Pb3
Space group Pmmm (No. 47), 8 atoms in the conventional cell
Cell: a = 4.782 Å, b = 4.789 Å, c = 9.673 Å
Ca ×2 at 0.0000 0.0000 0.7488; neighbours 6 Pb at 3.38–3.41 Å, 6 Tl at 3.39–3.41 Å
Tl ×1 at 0.0000 0.5000 0.5000; neighbours 4 Tl at 3.38 Å, 4 Pb at 3.39 Å, 4 Ca at 3.39 Å
Tl ×1 at 0.5000 0.0000 0.0000; neighbours 8 Pb at 3.38–3.42 Å, 4 Ca at 3.41 Å
Tl ×1 at 0.5000 0.0000 0.5000; neighbours 4 Tl at 3.38 Å, 4 Pb at 3.39 Å, 4 Ca at 3.39 Å
Pb ×2 at 0.5000 0.5000 0.7480; neighbours 4 Ca at 3.38 Å, 6 Tl at 3.39–3.42 Å, 2 Pb at 3.41 Å
Pb ×1 at 0.0000 0.5000 0.0000; neighbours 4 Tl at 3.38 Å, 4 Ca at 3.41 Å, 4 Pb at 3.41 Å
Volume 221.5 Å³ per formula unit, formation energy -2.87 eV per formula unit

### GdMoClO4
Space group C2/m (No. 12), 28 atoms in the conventional cell
Cell: a = 10.260 Å, b = 7.285 Å, c = 6.847 Å, β = 106.83 °
Gd ×4 at 0.2208 0.0000 0.1085; neighbours 6 O at 2.32–2.57 Å, 2 Cl at 2.72–2.76 Å
Mo ×4 at 0.6372 0.0000 0.2692; neighbours 4 O at 1.74–1.79 Å
Cl ×4 at 0.0093 0.0000 0.7608; neighbours 2 Gd at 2.72–2.76 Å
O ×4 at 0.2947 0.0000 0.4673; neighbours 1 Mo at 1.74 Å, 1 Gd at 2.35 Å
O ×8 at 0.6982 0.1875 0.1517; neighbours 1 Mo at 1.79 Å, 2 Gd at 2.32–2.57 Å
O ×4 at 0.5403 0.0000 0.7952; neighbours 1 Mo at 1.74 Å, 1 Gd at 2.35 Å
Volume 122.5 Å³ per formula unit, formation energy -18.54 eV per formula unit

### YbB2
Space group P6/mmm (No. 191), 3 atoms in the conventional cell
Cell: a = 3.236 Å, c = 3.743 Å
Yb ×1 at 0.0000 0.0000 0.0000; neighbours 12 B at 2.64 Å, 8 Yb at 3.24–3.74 Å
B ×2 at 0.3333 0.6667 0.5000; neighbours 3 B at 1.87 Å, 6 Yb at 2.64 Å
Volume 33.9 Å³ per formula unit, formation energy -1.55 eV per formula unit

### LiCuPO4
Space group P6_5 (No. 170), 168 atoms in the conventional cell
Cell: a = 9.559 Å, c = 22.100 Å
Li ×6 at 0.7738 0.6756 0.8388; neighbours 4 O at 1.92–2.07 Å
Li ×6 at 0.9083 0.7422 0.1780; neighbours 4 O at 1.85–2.28 Å
Li ×6 at 0.7567 0.5594 0.5494; neighbours 5 O at 1.98–2.20 Å
Li ×6 at 0.7074 0.4170 0.9788; neighbours 6 O at 1.93–2.41 Å
Cu ×6 at 0.9243 0.9042 0.5983; neighbours 3 O at 1.87–1.89 Å
Cu ×6 at 0.6040 0.5604 0.0736; neighbours 5 O at 1.97–2.08 Å
Cu ×6 at 0.5605 0.4548 0.4130; neighbours 5 O at 1.91–2.34 Å
Cu ×6 at 0.4396 0.4986 0.7739; neighbours 4 O at 1.89–2.01 Å
P ×6 at 0.8287 0.7319 0.9675; neighbours 4 O at 1.51–1.57 Å
P ×6 at 0.7097 0.5952 0.6747; neighbours 4 O at 1.53 Å
P ×6 at 0.9064 0.6546 0.3242; neighbours 4 O at 1.51–1.54 Å
P ×6 at 0.7297 0.4077 0.1763; neighbours 4 O at 1.51–1.57 Å
O ×6 at 0.6831 0.7475 0.9517; neighbours 1 P at 1.51 Å, 1 Li at 1.92 Å, 1 Cu at 2.32 Å
O ×6 at 0.9774 0.9065 0.9772; neighbours 1 P at 1.57 Å, 1 Cu at 1.89 Å, 1 Li at 1.95 Å
O ×6 at 0.6218 0.6351 0.7240; neighbours 1 P at 1.53 Å, 1 Cu at 1.92 Å, 1 Li at 1.98 Å
O ×6 at 0.8722 0.7475 0.6595; neighbours 1 P at 1.54 Å, 1 Cu at 1.89 Å, 1 Li at 2.07 Å
O ×6 at 0.0150 0.7975 0.3662; neighbours 1 P at 1.54 Å, 1 Cu at 1.87 Å, 1 Li at 2.00 Å
O ×6 at 0.7523 0.6613 0.3114; neighbours 1 P at 1.53 Å, 1 Li at 1.85 Å, 1 Cu at 1.89 Å
O ×6 at 0.6065 0.5278 0.6177; neighbours 1 P at 1.53 Å, 2 Li at 2.00–2.25 Å, 1 Cu at 2.00 Å
O ×6 at 0.8633 0.6483 0.9151; neighbours 1 P at 1.53 Å, 2 Li at 1.97–2.41 Å, 1 Cu at 1.98 Å
O ×6 at 0.9990 0.6835 0.2642; neighbours 1 P at 1.54 Å, 1 Cu at 1.94 Å, 1 Li at 2.28 Å
O ×6 at 0.5711 0.4748 0.8400; neighbours 1 P at 1.57 Å, 1 Li at 1.93 Å, 2 Cu at 2.01–2.34 Å
O ×6 at 0.7360 0.5542 0.1476; neighbours 1 P at 1.51 Å, 1 Li at 1.85 Å, 1 Cu at 2.08 Å
O ×6 at 0.8025 0.6309 0.0247; neighbours 1 P at 1.53 Å, 1 Cu at 1.98 Å, 1 Li at 2.04 Å
O ×6 at 0.6484 0.4005 0.4824; neighbours 1 P at 1.53 Å, 1 Cu at 1.94 Å, 1 Li at 2.00 Å
O ×6 at 0.7475 0.4641 0.6948; neighbours 1 P at 1.53 Å, 1 Cu at 1.91 Å, 1 Li at 1.95 Å
O ×6 at 0.8684 0.4948 0.3520; neighbours 1 P at 1.51 Å, 1 Cu at 1.97 Å, 1 Li at 1.97 Å
O ×6 at 0.6785 0.3977 0.2430; neighbours 1 P at 1.54 Å, 2 Li at 1.93–2.20 Å, 1 Cu at 1.96 Å
Volume 72.9 Å³ per formula unit, formation energy -14.65 eV per formula unit